Crystal structures (calculated, ±0.03 eV per atom)

### Rb2CdSi5O12
Space group Pbca (No. 61), 160 atoms in the conventional cell
Cell: a = 13.287 Å, b = 13.634 Å, c = 13.829 Å
Rb ×8 at 0.1271 0.6341 0.6544; neighbours 11 O at 2.81–3.73 Å
Rb ×8 at 0.8739 0.8870 0.6265; neighbours 10 O at 2.91–3.65 Å
Cd ×8 at 0.3815 0.3356 0.4459; neighbours 4 O at 2.14 Å
Si ×8 at 0.3311 0.4120 0.6656; neighbours 4 O at 1.58–1.63 Å
Si ×8 at 0.4045 0.8747 0.1865; neighbours 4 O at 1.57–1.64 Å
Si ×8 at 0.1485 0.0974 0.8928; neighbours 4 O at 1.57–1.64 Å
Si ×8 at 0.0896 0.6160 0.3723; neighbours 4 O at 1.58–1.64 Å
Si ×8 at 0.6260 0.1788 0.4026; neighbours 4 O at 1.60 Å
O ×8 at 0.3887 0.6612 0.7988; neighbours 2 Si at 1.64 Å, 2 Rb at 3.25 Å
O ×8 at 0.6371 0.6788 0.0435; neighbours 1 Si at 1.58 Å, 1 Cd at 2.16 Å, 2 Rb at 2.81–3.47 Å
O ×8 at 0.7138 0.3909 0.8629; neighbours 2 Si at 1.60–1.63 Å, 2 Rb at 3.47–3.52 Å
O ×8 at 0.4111 0.1366 0.0963; neighbours 1 Si at 1.58 Å, 1 Cd at 2.15 Å, 2 Rb at 2.91–3.27 Å
O ×8 at 0.1675 0.4693 0.1703; neighbours 2 Si at 1.62 Å, 1 Rb at 3.08 Å
O ×8 at 0.2363 0.9290 0.3940; neighbours 1 Si at 1.57 Å, 1 Cd at 2.14 Å, 2 Rb at 2.92–3.72 Å
O ×8 at 0.9814 0.1070 0.6620; neighbours 1 Si at 1.57 Å, 1 Cd at 2.15 Å, 2 Rb at 2.94–3.36 Å
O ×8 at 0.8422 0.1297 0.2246; neighbours 2 Si at 1.63 Å, 2 Rb at 3.18–3.65 Å
O ×8 at 0.1517 0.2077 0.6190; neighbours 2 Si at 1.61–1.64 Å, 2 Rb at 3.14–3.65 Å
O ×8 at 0.4748 0.8499 0.6561; neighbours 2 Si at 1.61–1.64 Å, 1 Rb at 3.33 Å
O ×8 at 0.0770 0.0003 0.8963; neighbours 2 Si at 1.63 Å, 1 Rb at 3.34 Å
O ×8 at 0.3876 0.6679 0.9824; neighbours 2 Si at 1.61–1.64 Å, 2 Rb at 3.35–3.73 Å
Volume 313.2 Å³ per formula unit, formation energy −57.66 eV per formula unit

---

### RbCd4V3O12
Space group Cc (No. 9), 80 atoms in the conventional cell
Cell: a = 13.036 Å, b = 13.499 Å, c = 7.036 Å, β = 115.30 °
Rb ×4 at 0.4986 0.4704 0.7499; neighbours 10 O at 2.74–3.37 Å
V ×4 at 0.4990 0.2026 0.7498; neighbours 4 O at 1.70–1.74 Å
V ×4 at 0.7613 0.8878 0.8568; neighbours 4 O at 1.68–1.74 Å
V ×4 at 0.2394 0.8912 0.6401; neighbours 4 O at 1.68–1.79 Å
Cd ×4 at 0.5010 0.7642 0.7568; neighbours 6 O at 2.28–2.39 Å
Cd ×4 at 0.2230 0.1630 0.6499; neighbours 6 O at 2.22–2.28 Å
Cd ×4 at 0.7751 0.1596 0.8441; neighbours 6 O at 2.21–2.31 Å
Cd ×4 at 0.4775 0.9940 0.5396; neighbours 5 O at 2.28–2.48 Å
O ×4 at 0.8186 0.0003 0.8672; neighbours 1 V at 1.68 Å, 1 Cd at 2.21 Å, 2 Rb at 2.74–2.83 Å
O ×4 at 0.1807 0.0022 0.6349; neighbours 1 V at 1.68 Å, 1 Cd at 2.23 Å, 2 Rb at 2.76–2.85 Å
O ×4 at 0.4036 0.1175 0.7707; neighbours 1 V at 1.74 Å, 2 Cd at 2.22–2.28 Å
O ×4 at 0.5935 0.1208 0.7245; neighbours 1 V at 1.72 Å, 2 Cd at 2.21–2.29 Å
O ×4 at 0.4543 0.2754 0.5297; neighbours 1 V at 1.71 Å, 2 Cd at 2.31 Å, 1 Rb at 2.98 Å
O ×4 at 0.5448 0.2753 0.9687; neighbours 1 V at 1.70 Å, 2 Cd at 2.28–2.39 Å, 1 Rb at 2.98 Å
O ×4 at 0.3391 0.3295 0.0962; neighbours 1 V at 1.74 Å, 2 Cd at 2.24–2.30 Å, 1 Rb at 3.30 Å
O ×4 at 0.6607 0.3350 0.4017; neighbours 1 V at 1.72 Å, 2 Cd at 2.24–2.31 Å, 1 Rb at 3.25 Å
O ×4 at 0.6158 0.8964 0.7845; neighbours 1 V at 1.74 Å, 2 Cd at 2.28–2.30 Å
O ×4 at 0.3873 0.9077 0.7121; neighbours 1 V at 1.79 Å, 3 Cd at 2.33–2.48 Å
O ×4 at 0.7847 0.8214 0.6730; neighbours 1 V at 1.71 Å, 2 Cd at 2.27 Å, 1 Rb at 3.29 Å
O ×4 at 0.2212 0.8232 0.8255; neighbours 1 V at 1.69 Å, 2 Cd at 2.28–2.30 Å, 1 Rb at 3.37 Å
Volume 279.9 Å³ per formula unit, formation energy −40.67 eV per formula unit

---

### RbCd3V3O11
Space group P2_1/c (No. 14), 72 atoms in the conventional cell
Cell: a = 8.354 Å, b = 9.729 Å, c = 12.549 Å, β = 98.58 °
Rb ×4 at 0.1107 0.7488 0.5107; neighbours 12 O at 2.93–3.19 Å
V ×4 at 0.3196 0.6739 0.7857; neighbours 4 O at 1.67–1.79 Å
V ×4 at 0.2334 0.4313 0.1478; neighbours 4 O at 1.66–1.83 Å
V ×4 at 0.7800 0.5652 0.6038; neighbours 4 O at 1.66–1.83 Å
Cd ×4 at 0.5633 0.8980 0.8460; neighbours 5 O at 2.17–2.35 Å
Cd ×4 at 0.5478 0.6467 0.0675; neighbours 6 O at 2.25–2.39 Å
Cd ×4 at 0.0834 0.3749 0.7624; neighbours 6 O at 2.25–2.34 Å
O ×4 at 0.3233 0.0104 0.2863; neighbours 1 V at 1.79 Å, 3 Cd at 2.22–2.39 Å
O ×4 at 0.1280 0.7719 0.2656; neighbours 1 V at 1.67 Å, 1 Cd at 2.26 Å, 2 Rb at 3.11–3.19 Å
O ×4 at 0.2142 0.2579 0.3995; neighbours 1 V at 1.72 Å, 2 Cd at 2.25–2.29 Å, 1 Rb at 3.09 Å
O ×4 at 0.3236 0.5010 0.5086; neighbours 1 V at 1.67 Å, 1 Cd at 2.17 Å, 1 Rb at 3.00 Å
O ×4 at 0.2198 0.2565 0.1479; neighbours 1 V at 1.70 Å, 2 Cd at 2.34 Å, 1 Rb at 3.15 Å
O ×4 at 0.0335 0.4996 0.3783; neighbours 1 V at 1.66 Å, 1 Cd at 2.25 Å, 2 Rb at 2.96–3.12 Å
O ×4 at 0.6569 0.5084 0.9464; neighbours 1 V at 1.70 Å, 2 Cd at 2.27–2.32 Å, 1 Rb at 3.18 Å
O ×4 at 0.4146 0.7337 0.9094; neighbours 1 V at 1.74 Å, 2 Cd at 2.24–2.29 Å, 1 Rb at 3.01 Å
O ×4 at 0.6781 0.9859 0.2167; neighbours 2 V at 1.83 Å, 1 Cd at 2.34 Å
O ×4 at 0.5806 0.2627 0.3118; neighbours 1 V at 1.70 Å, 1 Cd at 2.28 Å, 1 Rb at 3.15 Å
O ×4 at 0.0487 0.0012 0.6255; neighbours 1 V at 1.66 Å, 1 Cd at 2.27 Å, 2 Rb at 2.93–3.15 Å
Volume 252.1 Å³ per formula unit, formation energy −38.07 eV per formula unit

---

### Cd2Re2O7
Space group Fd-3m (No. 227), 88 atoms in the conventional cell, origin choice 2
Cell: a = 10.187 Å
Cd ×16 at 0.2500 0.0000 0.2500; neighbours 8 O at 2.21–2.58 Å
Re ×16 at 0.2500 0.0000 0.7500; neighbours 6 O at 1.93 Å
O ×8 at 0.8750 0.8750 0.8750; neighbours 4 Cd at 2.21 Å
O ×48 at 0.3750 0.8750 0.6814; neighbours 2 Re at 1.93 Å, 2 Cd at 2.58 Å
Volume 132.2 Å³ per formula unit, formation energy −16.23 eV per formula unit
Same arrangement of atoms: Tb2Ti2O7, Hg2Mn2O7, Pr2Zr2O7, Hg2Sb2O7